# Crystal structures of ErSi (calculated, machine-learned potential, ±1.3 kJ/mol)

1) Pnma, 41.0 Å³ per formula unit, relative energy 0.7 kJ/mol; a = 7.741 Å, b = 3.791 Å, c = 5.581 Å
   Er (0.679, 0.250, 0.384): 7 Si at 2.89–3.10 Å, 10 Er at 3.55–4.15 Å
   Si (0.539, 0.250, 0.869): 2 Si at 2.47 Å, 7 Er at 2.89–3.10 Å
2) Cmcm, 41.0 Å³ per formula unit, relative energy 0.0 kJ/mol; a = 4.177 Å, b = 10.350 Å, c = 3.793 Å
   Er (0.000, 0.359, 0.250): 7 Si at 2.90–3.07 Å, 10 Er at 3.48–4.18 Å
   Si (0.000, 0.077, 0.250): 2 Si at 2.48 Å, 7 Er at 2.90–3.07 Å

---

# Relaxed crystal structure (±5 kJ/mol per atom)

Er5Si4
Space group Pnma (No. 62), 36 atoms in the conventional cell
Cell: a = 7.263 Å, b = 14.336 Å, c = 7.559 Å
Er ×8 at 0.6791 0.3770 0.1786; neighbours 6 Si at 2.80–2.97 Å, 10 Er at 3.34–3.99 Å
Er ×8 at 0.4781 0.5961 0.3188; neighbours 7 Si at 2.97–3.52 Å, 11 Er at 3.45–4.41 Å
Er ×4 at 0.1514 0.7500 0.4892; neighbours 6 Si at 2.85–3.22 Å, 8 Er at 3.34–3.49 Å
Si ×8 at 0.3486 0.4602 0.0288; neighbours 1 Si at 2.52 Å, 8 Er at 2.80–3.52 Å
Si ×4 at 0.2702 0.7500 0.1282; neighbours 1 Si at 2.50 Å, 8 Er at 2.86–3.09 Å
Si ×4 at 0.5248 0.7500 0.6031; neighbours 1 Si at 2.50 Å, 8 Er at 2.85–3.22 Å
Volume 196.8 Å³ per formula unit, formation energy -723 kJ/mol

---

# Relaxed crystal structures (±1.2 kcal/mol per atom)

### ErSi2
Space group I4_1/amd (No. 141), 12 atoms in the conventional cell, origin choice 2
Cell: a = 3.864 Å, c = 14.786 Å
Er ×4 at 0.5000 0.2500 0.6250; neighbours 12 Si at 2.98–3.16 Å, 8 Er at 3.86–4.17 Å
Si ×8 at 0.0000 0.7500 0.5440; neighbours 3 Si at 2.33–2.39 Å, 6 Er at 2.98–3.16 Å
Volume 55.2 Å³ per formula unit, formation energy -37 kcal/mol

### SbN3Cl4
Space group P2_1/c (No. 14), 32 atoms in the conventional cell
Cell: a = 7.891 Å, b = 9.183 Å, c = 12.304 Å, β = 125.93 °
Sb ×4 at 0.9509 0.3125 0.0115; neighbours 2 N at 2.18 Å, 4 Cl at 2.31–2.33 Å
N ×4 at 0.3906 0.5024 0.3487; neighbours 1 N at 1.12 Å
N ×4 at 0.7506 0.4910 0.7585; neighbours 2 N at 1.12–1.25 Å
N ×4 at 0.0878 0.5156 0.1240; neighbours 1 N at 1.25 Å, 2 Sb at 2.18 Å
Cl ×4 at 0.2730 0.2597 0.0534; neighbours 1 Sb at 2.33 Å
Cl ×4 at 0.0485 0.3088 0.7056; neighbours 1 Sb at 2.32 Å
Cl ×4 at 0.7869 0.3624 0.3450; neighbours 1 Sb at 2.31 Å
Cl ×4 at 0.6323 0.3802 0.9685; neighbours 1 Sb at 2.33 Å
Volume 180.5 Å³ per formula unit, formation energy -27 kcal/mol

### TmNiSn
Space group Pnma (No. 62), 12 atoms in the conventional cell
Cell: a = 6.977 Å, b = 4.411 Å, c = 7.558 Å
Tm ×4 at 0.4884 0.7500 0.7038; neighbours 6 Ni at 2.96–3.23 Å, 6 Sn at 3.07–3.16 Å, 6 Tm at 3.56–4.41 Å
Ni ×4 at 0.7010 0.7500 0.0841; neighbours 4 Sn at 2.56–2.75 Å, 6 Tm at 2.96–3.23 Å
Sn ×4 at 0.8072 0.7500 0.4129; neighbours 4 Ni at 2.56–2.75 Å, 6 Tm at 3.07–3.16 Å
Volume 58.1 Å³ per formula unit, formation energy -54 kcal/mol

### Ca2Sb2S5
Space group P2_1/c (No. 14), 36 atoms in the conventional cell
Cell: a = 14.965 Å, b = 5.662 Å, c = 11.315 Å, β = 111.15 °
Ca ×4 at 0.3334 0.2694 0.1671; neighbours 7 S at 2.86–2.98 Å
Ca ×4 at 0.8939 0.7196 0.6925; neighbours 6 S at 2.78–2.87 Å
Sb ×4 at 0.6148 0.1606 0.0532; neighbours 3 S at 2.43–2.54 Å
Sb ×4 at 0.8754 0.2450 0.4276; neighbours 3 S at 2.44–2.46 Å
S ×4 at 0.7010 0.2697 0.3402; neighbours 1 Sb at 2.44 Å, 2 Ca at 2.87 Å
S ×4 at 0.1206 0.3112 0.0632; neighbours 1 Sb at 2.46 Å, 3 Ca at 2.85–2.98 Å
S ×4 at 0.3053 0.2801 0.4041; neighbours 1 Sb at 2.43 Å, 3 Ca at 2.78–2.87 Å
S ×4 at 0.4997 0.0110 0.1529; neighbours 2 Sb at 2.52 Å, 2 Ca at 2.93 Å
S ×4 at 0.0978 0.7789 0.2739; neighbours 1 Sb at 2.46 Å, 3 Ca at 2.84–2.86 Å
Volume 223.6 Å³ per formula unit, formation energy -263 kcal/mol

### Tm2MoO6
Space group C2/c (No. 15), 72 atoms in the conventional cell
Cell: a = 16.176 Å, b = 10.886 Å, c = 5.279 Å, β = 108.43 °
Tm ×8 at 0.3317 0.8837 0.1215; neighbours 8 O at 2.14–2.60 Å
Tm ×4 at 0.5000 0.3638 0.7500; neighbours 8 O at 2.19–2.44 Å
Tm ×4 at 0.5000 0.8935 0.7500; neighbours 8 O at 2.18–2.76 Å
Mo ×8 at 0.8455 0.1410 0.5617; neighbours 5 O at 1.78–2.20 Å
O ×8 at 0.4084 0.0191 0.4218; neighbours 4 Tm at 2.14–2.33 Å
O ×8 at 0.4280 0.7657 0.4193; neighbours 3 Tm at 2.19–2.25 Å, 1 Mo at 2.20 Å
O ×8 at 0.3943 0.7197 0.8733; neighbours 1 Mo at 1.80 Å, 3 Tm at 2.36–2.76 Å
O ×8 at 0.7634 0.9499 0.1348; neighbours 1 Mo at 1.79 Å, 2 Tm at 2.41–2.48 Å
O ×8 at 0.9209 0.9684 0.0120; neighbours 1 Mo at 1.78 Å, 2 Tm at 2.35–2.44 Å
O ×8 at 0.7710 0.2054 0.2559; neighbours 1 Mo at 1.82 Å, 2 Tm at 2.36–2.38 Å
Volume 110.2 Å³ per formula unit, formation energy -661 kcal/mol

### DyPt3
Space group Pm-3m (No. 221), 4 atoms in the conventional cell
Cell: a = 4.064 Å
Dy ×1 at 0.5000 0.5000 0.5000; neighbours 12 Pt at 2.87 Å, 6 Dy at 4.06 Å
Pt ×3 at 0.5000 0.0000 0.0000; neighbours 4 Dy at 2.87 Å, 8 Pt at 2.87 Å
Volume 67.1 Å³ per formula unit, formation energy -92 kcal/mol

---

# Relaxed crystal structure

ErSi2
Space group P6/mmm (No. 191), 3 atoms in the conventional cell
Cell: a = 4.058 Å, c = 3.834 Å
Er ×1 at 0.0000 0.0000 0.0000; neighbours 12 Si at 3.03 Å, 8 Er at 3.83–4.06 Å
Si ×2 at 0.6667 0.3333 0.5000; neighbours 3 Si at 2.34 Å, 6 Er at 3.03 Å
Volume 54.7 Å³ per formula unit, formation energy -36 kcal/mol